## Relaxed crystal structures (calculated, ±1.2 kcal/mol per atom)

### EuIn
Space group Pm-3m (No. 221), 2 atoms in the conventional cell
Cell: a = 3.946 Å
Eu ×1 at 0.5000 0.5000 0.5000; neighbours 8 In at 3.42 Å, 6 Eu at 3.95 Å
In ×1 at 0.0000 0.0000 0.0000; neighbours 8 Eu at 3.42 Å
Volume 61.5 Å³ per formula unit, formation energy -25 kcal/mol
Same arrangement of atoms: ScHg, MgYb, CeCd, DyHg

### Eu3In
Space group P6_3/mmc (No. 194), 8 atoms in the conventional cell
Cell: a = 7.462 Å, c = 5.812 Å
Eu ×6 at 0.3516 0.1758 0.7500; neighbours 8 Eu at 3.53–3.93 Å, 4 In at 3.55–3.73 Å
In ×2 at 0.6667 0.3333 0.2500; neighbours 12 Eu at 3.55–3.73 Å
Volume 140.1 Å³ per formula unit, formation energy -27 kcal/mol
Same arrangement of atoms: Pr3Dy, NaSr3, K3Nb, Mg3Yb

### EuIn4
Space group C2/m (No. 12), 20 atoms in the conventional cell
Cell: a = 11.892 Å, b = 4.964 Å, c = 9.798 Å, β = 113.30 °
Eu ×4 at 0.8416 0.0000 0.7980; neighbours 15 In at 3.40–4.06 Å, 1 Eu at 4.25 Å
In ×4 at 0.0584 0.5000 0.3938; neighbours 5 In at 2.89–3.15 Å, 3 Eu at 3.59–4.06 Å
In ×4 at 0.8414 0.0000 0.1538; neighbours 4 In at 2.87–3.04 Å, 4 Eu at 3.45–3.61 Å
In ×4 at 0.9217 0.5000 0.0754; neighbours 5 In at 2.80–3.04 Å, 5 Eu at 3.52–3.80 Å
In ×4 at 0.3380 0.5000 0.4491; neighbours 4 In at 2.91–3.15 Å, 3 Eu at 3.40–3.53 Å
Volume 132.8 Å³ per formula unit, formation energy -46 kcal/mol

### Eu2In
Space group Pnma (No. 62), 12 atoms in the conventional cell
Cell: a = 7.316 Å, b = 5.570 Å, c = 10.245 Å
Eu ×4 at 0.5277 0.7500 0.7943; neighbours 5 In at 3.46–3.87 Å, 8 Eu at 3.76–3.92 Å
Eu ×4 at 0.6828 0.7500 0.4281; neighbours 5 In at 3.34–3.94 Å, 8 Eu at 3.76–4.13 Å
In ×4 at 0.7201 0.7500 0.1032; neighbours 10 Eu at 3.34–3.94 Å
Volume 104.4 Å³ per formula unit, formation energy -28 kcal/mol